Relaxed crystal structures (computed, from a machine-learned potential, ±0.7 kcal/mol per atom)

### Rb2HgGaCl6
Space group Fm-3m (No. 225), 40 atoms in the conventional cell
Cell: a = 10.270 Å
Rb ×8; neighbours 12 Cl at 3.64 Å
Ga ×4; neighbours 6 Cl at 2.38 Å
Hg ×4; neighbours 6 Cl at 2.76 Å
Cl ×24; neighbours 1 Ga at 2.38 Å, 1 Hg at 2.76 Å, 4 Rb at 3.64 Å
Volume 270.8 Å³ per formula unit, formation energy -348 kcal/mol
Same arrangement of atoms: Rb2LiYbCl6, K2NaAsF6, Ba2GdSbO6, K2CuMoBr6

---

### Hg2GaSbCl4
Space group Pna2_1 (No. 33), 64 atoms in the conventional cell
Cell: a = 17.415 Å, b = 8.722 Å, c = 11.960 Å
Ga ×4; neighbours 4 Cl at 2.16–2.19 Å
Ga ×4; neighbours 4 Cl at 2.17–2.19 Å
Hg ×4; neighbours 2 Sb at 2.66 Å
Hg ×4; neighbours 2 Sb at 2.68 Å, 2 Cl at 3.18–3.21 Å
Hg ×4; neighbours 2 Sb at 2.66 Å, 1 Cl at 3.09 Å
Hg ×4; neighbours 2 Sb at 2.67 Å, 1 Cl at 3.15 Å
Sb ×4; neighbours 4 Hg at 2.66–2.68 Å
Sb ×4; neighbours 4 Hg at 2.66–2.68 Å
Cl ×4; neighbours 1 Ga at 2.19 Å, 1 Hg at 3.18 Å
Cl ×4; neighbours 1 Ga at 2.17 Å
Cl ×4; neighbours 1 Ga at 2.16 Å
Cl ×4; neighbours 1 Ga at 2.18 Å, 2 Hg at 3.15–3.21 Å
Cl ×4; neighbours 1 Ga at 2.17 Å
Cl ×4; neighbours 1 Ga at 2.19 Å
Cl ×4; neighbours 1 Ga at 2.18 Å
Cl ×4; neighbours 1 Ga at 2.19 Å, 1 Hg at 3.09 Å
Volume 227.1 Å³ per formula unit, formation energy -169 kcal/mol

---

### K2InGaCl6
Space group Fm-3m (No. 225), 40 atoms in the conventional cell
Cell: a = 10.558 Å
K ×8; neighbours 12 Cl at 3.74 Å
In ×4; neighbours 6 Cl at 2.49 Å
Ga ×4; neighbours 6 Cl at 2.79 Å
Cl ×24; neighbours 1 In at 2.49 Å, 1 Ga at 2.79 Å, 4 K at 3.74 Å
Volume 294.3 Å³ per formula unit, formation energy -366 kcal/mol
Same arrangement of atoms: CeEu2ZrO6, K2NaYBr6, K2AgCeBr6, K2YAuBr6

---

### Rb2InGaCl6
Space group Fm-3m (No. 225), 40 atoms in the conventional cell
Cell: a = 10.594 Å
Rb ×8; neighbours 12 Cl at 3.75 Å
In ×4; neighbours 6 Cl at 2.49 Å
Ga ×4
Cl ×24; neighbours 1 In at 2.49 Å, 4 Rb at 3.75 Å
Volume 297.3 Å³ per formula unit, formation energy -379 kcal/mol
Same arrangement of atoms: K2BrCl6F

---

### KGa2Cl7
Space group Pna2_1 (No. 33), 40 atoms in the conventional cell
Cell: a = 11.670 Å, b = 8.787 Å, c = 10.559 Å
K ×4; neighbours 10 Cl at 3.15–3.79 Å
Ga ×4; neighbours 4 Cl at 2.14–2.31 Å
Ga ×4; neighbours 4 Cl at 2.14–2.29 Å
Cl ×4; neighbours 2 Ga at 2.29–2.31 Å, 1 K at 3.67 Å
Cl ×4; neighbours 1 Ga at 2.14 Å, 1 K at 3.20 Å
Cl ×4; neighbours 1 Ga at 2.14 Å, 1 K at 3.20 Å
Cl ×4; neighbours 1 Ga at 2.15 Å, 2 K at 3.39–3.79 Å
Cl ×4; neighbours 1 Ga at 2.14 Å, 1 K at 3.15 Å
Cl ×4; neighbours 1 Ga at 2.16 Å, 2 K at 3.21–3.38 Å
Cl ×4; neighbours 1 Ga at 2.15 Å, 2 K at 3.48–3.74 Å
Volume 270.7 Å³ per formula unit, formation energy -372 kcal/mol

---

### RbK2GaCl6
Space group Fm-3m (No. 225), 40 atoms in the conventional cell
Cell: a = 10.646 Å
K ×8; neighbours 12 Cl at 3.78 Å
Rb ×4; neighbours 6 Cl at 2.98 Å
Ga ×4; neighbours 6 Cl at 2.34 Å
Cl ×24; neighbours 1 Ga at 2.34 Å, 1 Rb at 2.98 Å, 4 K at 3.78 Å
Volume 301.6 Å³ per formula unit, formation energy -424 kcal/mol
Same arrangement of atoms: K2ScInI6, Cs2AlInH6, CsK2VF6, Sr2CoTbO6

Solid-state reactions, energies at 0 K

2 GaCl3 + Sc2S3 = Ga2S3 + 2 ScCl3   -2.15 ± 0.3 eV
3 BaS + Gd2Se3 = 3 BaSe + Gd2S3   -0.80 ± 0.3 eV
Cs2S + BaSe = Cs2Se + BaS   -0.25 ± 0.15 eV

4 GaCl3 + 3 HfS2 → 2 Ga2S3 + 3 HfCl4   -51 ± 13 kcal/mol
Ga2Se3 + 2 NdCl3 → 2 GaCl3 + Nd2Se3   78 ± 9 kcal/mol
3 Cs2O + 2 ScCl3 → 6 CsCl + Sc2O3   -398 ± 7 kcal/mol
2 Nd2S3 + 3 HfI4 → 4 NdI3 + 3 HfS2   -23 ± 13 kcal/mol
2 MgS + HfCl4 → 2 MgCl2 + HfS2   -30 ± 5 kcal/mol
3 BeSe + 2 LaN → Be3N2 + La2Se3   -133 ± 8 kcal/mol
3 BeCl2 + Gd2O3 → 3 BeO + 2 GdCl3   -125 ± 5 kcal/mol
ScBr3 + LuI3 → ScI3 + LuBr3   0 ± 1.3 kcal/mol

4 GaCl3 + 3 ZrS2 -> 2 Ga2S3 + 3 ZrCl4
Formation energies (kJ/mol): GaCl3 -522.07; ZrS2 -504.38; Ga2S3 -418.42; ZrCl4 -988.42.
ΔE = 2×(-418.42) + 3×(-988.42) − 4×(-522.07) − 3×(-504.38) ≈ -201 ± 60 kJ/mol

4 LaF3 + 3 ZrCl4 -> 4 LaCl3 + 3 ZrF4
Formation energies (kJ/mol): LaF3 -1724.6; ZrCl4 -988.4; LaCl3 -1075.6; ZrF4 -1918.8.
ΔE = 4×(-1075.6) + 3×(-1918.8) − 4×(-1724.6) − 3×(-988.4) ≈ -195 ± 20 kJ/mol

NdF3 + LuCl3 -> NdCl3 + LuF3
Formation energies (kJ/mol): NdF3 -1699.15; LuCl3 -953.22; NdCl3 -1037.63; LuF3 -1683.22.
ΔE = 1×(-1037.63) + 1×(-1683.22) − 1×(-1699.15) − 1×(-953.22) ≈ -68 ± 6 kJ/mol

2 GaBr3 + La2Se3 -> Ga2Se3 + 2 LaBr3
Formation energies (kJ/mol): GaBr3 -373.4; La2Se3 -1111.0; Ga2Se3 -358.1; LaBr3 -885.0.
ΔE = 1×(-358.1) + 2×(-885.0) − 2×(-373.4) − 1×(-1111.0) ≈ -270 ± 40 kJ/mol

4 LiCl + ZrBr4 -> 4 LiBr + ZrCl4
Formation energies (kJ/mol): LiCl -410.0; ZrBr4 -696.9; LiBr -344.7; ZrCl4 -988.4.
ΔE = 4×(-344.7) + 1×(-988.4) − 4×(-410.0) − 1×(-696.9) ≈ -30 ± 9 kJ/mol

3 CaI2 + Ga2Se3 -> 3 CaSe + 2 GaI3
Formation energies (kJ/mol): CaI2 -537.3; Ga2Se3 -358.1; CaSe -446.6; GaI3 -224.8.
ΔE = 3×(-446.6) + 2×(-224.8) − 3×(-537.3) − 1×(-358.1) ≈ 181 ± 40 kJ/mol